Crystal structures (computed, machine-learned potential, ±0.05 eV/atom)

CuVO3
Space group Cm (No. 8), 10 atoms in the conventional cell
Cell: a = 10.533 Å, b = 3.177 Å, c = 4.463 Å, β = 106.35 °
V ×2 at 0.1194 0.5000 0.6447
Cu ×2 at 0.9468 0.0000 0.0728
O ×2 at 0.9997 0.5000 0.8218
O ×2 at 0.7616 0.0000 0.9166
O ×2 at 0.1039 0.0000 0.4297
Volume 71.7 Å³ per formula unit, formation energy -1.763 eV/atom

LiB
Space group Pnma (No. 62), 8 atoms in the conventional cell
Cell: a = 6.083 Å, b = 3.069 Å, c = 5.766 Å
Li ×4 at 0.2517 0.2500 0.7481
B ×4 at 0.4998 0.2500 0.0263
Volume 26.9 Å³ per formula unit, formation energy -0.097 eV/atom

Li3V4O7F5
Space group P1 (No. 1), 19 atoms in the conventional cell
Cell: a = 5.004 Å, b = 5.241 Å, c = 8.681 Å, α = 73.65 °, β = 88.73 °, γ = 63.10 °
Li ×1 at 0.5272 0.9173 0.8475
Li ×1 at 0.0752 0.8678 0.3391
Li ×1 at 0.2970 0.3934 0.1074
V ×1 at 0.5043 0.0200 0.4954
V ×1 at 0.9329 0.0464 0.9990
V ×1 at 0.1976 0.5955 0.7317
V ×1 at 0.7640 0.4919 0.2408
O ×1 at 0.9317 0.7392 0.1824
O ×1 at 0.4285 0.7561 0.6880
O ×1 at 0.5687 0.2503 0.9371
O ×1 at 0.0146 0.2274 0.1344
O ×1 at 0.9978 0.7527 0.8708
O ×1 at 0.9502 0.7572 0.5634
O ×1 at 0.5758 0.2657 0.3160
F ×1 at 0.4864 0.2456 0.6411
F ×1 at 0.0611 0.2550 0.4333
F ×1 at 0.4397 0.7336 0.0542
F ×1 at 0.1010 0.2369 0.8248
F ×1 at 0.4889 0.7628 0.3745
Volume 193.3 Å³ per formula unit, formation energy -2.700 eV/atom

Ta6S
Space group C2/c (No. 15), 56 atoms in the conventional cell
Cell: a = 14.153 Å, b = 5.272 Å, c = 14.774 Å, β = 118.15 °
Ta ×8 at 0.3401 0.6581 0.9548
Ta ×8 at 0.4377 0.1642 0.9059
Ta ×8 at 0.5357 0.6464 0.6742
Ta ×8 at 0.2109 0.1466 0.8969
Ta ×8 at 0.6061 0.1767 0.8177
Ta ×8 at 0.7478 0.0942 0.2518
S ×8 at 0.3912 0.0864 0.0429
Volume 121.5 Å³ per formula unit, formation energy -0.352 eV/atom

ZnPbI6O24
Space group P1 (No. 1), 32 atoms in the conventional cell
Cell: a = 6.842 Å, b = 7.170 Å, c = 10.145 Å, α = 88.05 °, β = 77.69 °, γ = 84.98 °
Zn ×1 at 0.0174 0.8987 0.5288
Pb ×1 at 0.9914 0.0106 0.0010
I ×1 at 0.3264 0.1092 0.6734
I ×1 at 0.6856 0.9013 0.3318
I ×1 at 0.1062 0.6028 0.7974
I ×1 at 0.8879 0.4118 0.1969
I ×1 at 0.4823 0.7421 0.9963
I ×1 at 0.5035 0.2744 0.0068
O ×1 at 0.7736 0.9893 0.4742
O ×1 at 0.2705 0.9995 0.5268
O ×1 at 0.7029 0.6594 0.3764
O ×1 at 0.2865 0.3468 0.6233
O ×1 at 0.9228 0.8989 0.2053
O ×1 at 0.0824 0.0844 0.7864
O ×1 at 0.9429 0.7399 0.9380
O ×1 at 0.0491 0.2809 0.0472
O ×1 at 0.3220 0.7334 0.7691
O ×1 at 0.6848 0.2598 0.2224
O ×1 at 0.9864 0.6932 0.6642
O ×1 at 0.0182 0.3282 0.3221
O ×1 at 0.6914 0.0654 0.9684
O ×1 at 0.2990 0.9550 0.0170
O ×1 at 0.6854 0.4492 0.9714
O ×1 at 0.2961 0.5715 0.0356
O ×1 at 0.4322 0.2810 0.8471
O ×1 at 0.5462 0.7531 0.1571
O ×1 at 0.1598 0.7100 0.3637
O ×1 at 0.8450 0.2867 0.6547
O ×1 at 0.7348 0.3913 0.5903
O ×1 at 0.2648 0.5795 0.4175
O ×1 at 0.6497 0.5376 0.6485
O ×1 at 0.3527 0.4548 0.3412
Volume 484.3 Å³ per formula unit, formation energy -0.280 eV/atom

LiMn2S4
Space group Imma (No. 74), 28 atoms in the conventional cell
Cell: a = 6.865 Å, b = 6.942 Å, c = 10.087 Å
Li ×4 at 0.5000 0.5000 0.5000
Mn ×4 at 0.2500 0.7500 0.2500
Mn ×4 at 0.0000 0.5000 0.5000
S ×8 at 0.5000 0.4828 0.7459
S ×8 at 0.2359 0.7500 0.4852
Volume 120.2 Å³ per formula unit, formation energy -0.900 eV/atom

TeBr6O8
Space group P1 (No. 1), 30 atoms in the conventional cell
Cell: a = 7.470 Å, b = 9.954 Å, c = 10.658 Å, α = 109.69 °, β = 101.67 °, γ = 90.47 °
Te ×1 at 0.1305 0.3616 0.3796
Te ×1 at 0.1434 0.0541 0.0646
Br ×1 at 0.7402 0.8230 0.7224
Br ×1 at 0.6779 0.1242 0.3393
Br ×1 at 0.6542 0.6627 0.2671
Br ×1 at 0.1249 0.2070 0.6746
Br ×1 at 0.0073 0.5281 0.5774
Br ×1 at 0.6925 0.3439 0.2126
Br ×1 at 0.2400 0.8680 0.2072
Br ×1 at 0.9950 0.2204 0.9329
Br ×1 at 0.4049 0.0050 0.9497
Br ×1 at 0.9340 0.9915 0.2788
Br ×1 at 0.1442 0.5437 0.2706
Br ×1 at 0.4534 0.4259 0.5059
O ×1 at 0.6976 0.4925 0.1435
O ×1 at 0.2033 0.1988 0.5302
O ×1 at 0.9522 0.8231 0.8217
O ×1 at 0.2543 0.2086 0.2151
O ×1 at 0.9343 0.5293 0.8866
O ×1 at 0.3171 0.4907 0.9763
O ×1 at 0.5724 0.1048 0.6581
O ×1 at 0.1007 0.8535 0.5309
O ×1 at 0.7829 0.5833 0.8979
O ×1 at 0.3697 0.5966 0.9487
O ×1 at 0.6108 0.2388 0.7134
O ×1 at 0.2486 0.8303 0.5987
O ×1 at 0.3880 0.8199 0.5451
O ×1 at 0.5687 0.2988 0.8277
O ×1 at 0.3718 0.5752 0.8246
O ×1 at 0.7850 0.6968 0.9987
Volume 364.1 Å³ per formula unit, formation energy 0.158 eV/atom

VH12C2S2O12F6
Space group P-1 (No. 2), 35 atoms in the conventional cell
Cell: a = 6.510 Å, b = 6.728 Å, c = 9.492 Å, α = 105.95 °, β = 107.22 °, γ = 91.97 °
V ×1 at 0.0000 0.0000 0.0000
H ×2 at 0.7026 0.1623 0.1514
H ×2 at 0.6748 0.9202 0.1155
H ×2 at 0.6919 0.1751 0.8231
H ×2 at 0.6988 0.6579 0.8298
H ×2 at 0.9031 0.1898 0.7803
H ×2 at 0.9247 0.5871 0.8274
C ×2 at 0.7173 0.7489 0.4537
S ×2 at 0.6965 0.6020 0.2554
O ×2 at 0.9167 0.6141 0.2518
O ×2 at 0.5558 0.7131 0.1629
O ×2 at 0.6013 0.3950 0.2369
O ×2 at 0.7456 0.0349 0.0965
O ×2 at 0.8160 0.1034 0.8132
O ×2 at 0.8530 0.6860 0.8856
F ×2 at 0.5247 0.7307 0.4736
F ×2 at 0.7800 0.9483 0.4779
F ×2 at 0.8590 0.6775 0.5541
Volume 378.7 Å³ per formula unit, formation energy -1.394 eV/atom